Coordination of Li by F alone, 2368 crystal sites (computed, machine-learned potential)

| neighbours | share |
| --- | --- |
| 6 | 39% |
| 4 | 38% |
| 5 | 19% |
| 3 | 2% |
| other | 1% |